# Crystal structure (calculated, ±0.7 kcal/mol per atom)

### Na3VS2O2
Space group Pbca (No. 61), 64 atoms in the conventional cell
Cell: a = 5.887 Å, b = 17.522 Å, c = 11.583 Å
Na ×8; neighbours 1 O at 2.32 Å, 5 S at 2.79–3.01 Å
Na ×8; neighbours 3 O at 2.24–2.33 Å, 1 S at 2.73 Å
Na ×8; neighbours 2 O at 2.34–2.43 Å, 4 S at 2.87–3.17 Å
V ×8; neighbours 2 O at 1.68 Å, 2 S at 2.19–2.21 Å
S ×8; neighbours 1 V at 2.19 Å, 5 Na at 2.90–3.17 Å
S ×8; neighbours 1 V at 2.21 Å, 5 Na at 2.73–3.00 Å
O ×8; neighbours 1 V at 1.68 Å, 3 Na at 2.29–2.43 Å
O ×8; neighbours 1 V at 1.68 Å, 3 Na at 2.24–2.34 Å
Volume 149.4 Å³ per formula unit, formation energy -328 kcal/mol